Relaxed crystal structures (computed, from a machine-learned potential, ±5 kJ/mol per atom)

### MgMo2W2Te2Se4S2
Space group R3m (No. 160), 39 atoms in the conventional cell
Cell: a = 3.296 Å, c = 86.334 Å
Mg ×3 at 0.3333 0.6667 0.1410; neighbours 1 S at 2.73 Å, 1 Te at 3.10 Å
Te ×3 at 0.3333 0.6667 0.1769; neighbours 3 Mo at 2.68 Å, 1 Mg at 3.10 Å, 6 Te at 3.30 Å
Te ×3 at 0.6667 0.3333 0.8873; neighbours 3 Mo at 2.68 Å, 6 Te at 3.30 Å
Mo ×3 at 0.3333 0.6667 0.8654; neighbours 6 Te at 2.68 Å, 6 Mo at 3.30 Å
Mo ×3 at 0.6667 0.3333 0.9445; neighbours 6 Se at 2.52 Å
W ×3 at 0.3333 0.6667 0.0193; neighbours 6 Se at 2.53 Å
W ×3 at 0.6667 0.3333 0.0918; neighbours 6 S at 2.43 Å
Se ×3 at 0.3333 0.6667 0.9637; neighbours 3 Mo at 2.52 Å
Se ×3 at 0.6667 0.3333 0.0000; neighbours 3 W at 2.53 Å
Se ×3 at 0.6667 0.3333 0.0386; neighbours 3 W at 2.53 Å
Se ×3 at 0.3333 0.6667 0.9252; neighbours 3 Mo at 2.53 Å
S ×3 at 0.3333 0.6667 0.1093; neighbours 3 W at 2.43 Å, 1 Mg at 2.73 Å
S ×3 at 0.3333 0.6667 0.0742; neighbours 3 W at 2.43 Å
Volume 270.8 Å³ per formula unit, formation energy -695 kJ/mol

---

### Mg16AuAl12
Space group Cm (No. 8), 58 atoms in the conventional cell
Cell: a = 10.440 Å, b = 14.577 Å, c = 9.012 Å, β = 124.22 °
Mg ×2 at 0.5035 0.5000 0.0051; neighbours 12 Al at 3.11–3.25 Å, 4 Mg at 3.12–3.27 Å
Mg ×2 at 0.8060 0.5000 0.7033; neighbours 5 Al at 2.93–3.12 Å, 7 Mg at 3.04–3.12 Å
Mg ×2 at 0.8725 0.5000 0.3296; neighbours 4 Al at 2.98–3.21 Å, 1 Au at 3.03 Å, 5 Mg at 3.08–3.27 Å
Mg ×2 at 0.4927 0.5000 0.6525; neighbours 1 Au at 2.88 Å, 6 Al at 3.02–3.10 Å, 4 Mg at 3.02–3.12 Å
Mg ×4 at 0.0401 0.6281 0.0114; neighbours 5 Al at 2.84–3.10 Å, 6 Mg at 3.01–3.32 Å, 1 Au at 3.17 Å
Mg ×4 at 0.9399 0.6542 0.5984; neighbours 5 Al at 2.84–3.22 Å, 7 Mg at 3.06–3.27 Å
Mg ×4 at 0.8427 0.1598 0.3978; neighbours 1 Au at 2.81 Å, 5 Al at 2.83–3.18 Å, 7 Mg at 3.02–3.43 Å
Mg ×4 at 0.3233 0.6764 0.0059; neighbours 5 Mg at 3.03–3.43 Å, 6 Al at 3.07–3.12 Å
Mg ×4 at 0.0125 0.6893 0.3111; neighbours 5 Al at 2.85–3.23 Å, 7 Mg at 3.01–3.19 Å, 1 Au at 3.14 Å
Mg ×4 at 0.1952 0.2018 0.6771; neighbours 5 Al at 2.87–3.06 Å, 7 Mg at 3.04–3.32 Å
Al ×2 at 0.3176 0.5000 0.1874; neighbours 1 Au at 2.64 Å, 3 Al at 2.69–2.74 Å, 7 Mg at 2.92–3.17 Å
Al ×2 at 0.1344 0.5000 0.8263; neighbours 3 Al at 2.69–2.73 Å, 8 Mg at 2.95–3.23 Å
Al ×4 at 0.7595 0.5928 0.9819; neighbours 3 Al at 2.70–2.72 Å, 7 Mg at 2.84–3.12 Å
Al ×4 at 0.0926 0.0942 0.3624; neighbours 3 Al at 2.66–2.75 Å, 7 Mg at 2.87–3.23 Å
Al ×4 at 0.2231 0.5940 0.6368; neighbours 3 Al at 2.69–2.74 Å, 1 Au at 2.69 Å, 7 Mg at 2.85–3.25 Å
Al ×4 at 0.1787 0.1873 0.1783; neighbours 3 Al at 2.66–2.74 Å, 8 Mg at 2.83–3.22 Å
Al ×4 at 0.9906 0.1883 0.8110; neighbours 3 Al at 2.69–2.74 Å, 8 Mg at 2.84–3.22 Å
Au ×2 at 0.1734 0.5000 0.3516; neighbours 3 Al at 2.64–2.69 Å, 8 Mg at 2.81–3.17 Å
Volume 567.0 Å³ per formula unit, formation energy -179 kJ/mol